# Relaxed crystal structures (computed, machine-learned potential, ±0.03 eV per atom)

Pb3O4
Space group Pbam (No. 55), 14 atoms in the conventional cell
Cell: a = 6.863 Å, b = 9.813 Å, c = 3.404 Å
Pb ×4 at 0.5020 0.8121 0.5000; neighbours 6 O at 2.30–2.96 Å
Pb ×2 at 0.5000 0.5000 0.0000; neighbours 6 O at 2.14–2.21 Å
O ×4 at 0.3411 0.5909 0.5000; neighbours 4 Pb at 2.21–2.51 Å
O ×4 at 0.3516 0.3077 0.0000; neighbours 5 Pb at 2.14–2.96 Å
Volume 114.6 Å³ per formula unit, formation energy -7.40 eV per formula unit

---

Pb2O3
Space group Pmn2_1 (No. 31), 10 atoms in the conventional cell
Cell: a = 3.491 Å, b = 7.256 Å, c = 5.610 Å
Pb ×2 at 0.0000 0.9018 0.6686; neighbours 7 O at 2.22–2.28 Å
Pb ×2 at 0.0000 0.6131 0.1486; neighbours 7 O at 2.33–2.92 Å
O ×2 at 0.5000 0.8611 0.9187; neighbours 5 Pb at 2.22–2.82 Å
O ×2 at 0.5000 0.8536 0.4251; neighbours 5 Pb at 2.24–2.92 Å
O ×2 at 0.0000 0.5949 0.7049; neighbours 4 Pb at 2.24–2.49 Å
Volume 71.0 Å³ per formula unit, formation energy -4.77 eV per formula unit

---

PbO2
Space group P2_1/m (No. 11), 18 atoms in the conventional cell
Cell: a = 7.377 Å, b = 5.623 Å, c = 8.058 Å, β = 110.24 °
Pb ×2 at 0.8523 0.2500 0.3566; neighbours 4 O at 2.34–2.40 Å
Pb ×2 at 0.7995 0.2500 0.8016; neighbours 4 O at 2.28–2.38 Å
Pb ×2 at 0.3687 0.2500 0.4676; neighbours 6 O at 2.16–2.19 Å
O ×4 at 0.4634 0.5124 0.3186; neighbours 3 Pb at 2.16–2.28 Å
O ×2 at 0.4488 0.2500 0.9849; neighbours 1 O at 1.21 Å
O ×2 at 0.2771 0.2500 0.9052; neighbours 1 O at 1.21 Å
O ×4 at 0.8697 0.9995 0.5933; neighbours 4 Pb at 2.17–2.40 Å
Volume 52.3 Å³ per formula unit, formation energy -2.31 eV per formula unit